## Relaxed crystal structure (computed, from a machine-learned potential, ±3 kJ/mol per atom)

Zn3FeP3O14
Space group P-1 (No. 2), 42 atoms in the conventional cell
Cell: a = 6.267 Å, b = 9.164 Å, c = 9.700 Å, α = 72.12 °, β = 79.08 °, γ = 75.87 °
Zn ×2 at 0.4525 0.6549 0.2801; neighbours 4 O at 1.89–2.00 Å
Zn ×2 at 0.7904 0.1024 0.0198; neighbours 5 O at 1.99–2.15 Å
Zn ×2 at 0.4859 0.9958 0.3027; neighbours 5 O at 1.99–2.14 Å
Fe ×2 at 0.0484 0.2380 0.3429; neighbours 6 O at 1.91–2.27 Å
P ×2 at 0.2553 0.2233 0.0264; neighbours 4 O at 1.51–1.57 Å
P ×2 at 0.0268 0.8945 0.3108; neighbours 4 O at 1.51–1.56 Å
P ×2 at 0.5023 0.2917 0.4188; neighbours 4 O at 1.52–1.55 Å
O ×2 at 0.1884 0.0213 0.7541; neighbours 1 P at 1.53 Å, 2 Zn at 1.99–2.15 Å
O ×2 at 0.6721 0.3597 0.0624
O ×2 at 0.6771 0.6665 0.1182; neighbours 1 P at 1.51 Å, 1 Zn at 1.89 Å
O ×2 at 0.0070 0.2311 0.5480; neighbours 1 P at 1.51 Å, 1 Fe at 1.94 Å
O ×2 at 0.9880 0.5022 0.6835; neighbours 1 Fe at 2.27 Å
O ×2 at 0.1952 0.8163 0.2024; neighbours 1 P at 1.55 Å, 2 Zn at 1.99–2.04 Å
O ×2 at 0.7358 0.2802 0.3371; neighbours 1 P at 1.52 Å, 1 Fe at 1.91 Å
O ×2 at 0.3846 0.1871 0.3738; neighbours 1 P at 1.54 Å, 1 Zn at 2.00 Å, 1 Fe at 2.10 Å
O ×2 at 0.1291 0.3155 0.1350; neighbours 1 P at 1.53 Å, 1 Fe at 1.93 Å
O ×2 at 0.1097 0.1182 0.0101; neighbours 1 P at 1.54 Å, 2 Zn at 2.02–2.06 Å
O ×2 at 0.1326 0.0178 0.3395; neighbours 1 P at 1.56 Å, 1 Fe at 1.97 Å, 1 Zn at 2.14 Å
O ×2 at 0.4683 0.1135 0.0902; neighbours 1 P at 1.57 Å, 2 Zn at 1.99–2.02 Å
O ×2 at 0.3730 0.4592 0.3837; neighbours 1 P at 1.52 Å, 1 Zn at 1.90 Å
O ×2 at 0.5040 0.2292 0.5864; neighbours 1 P at 1.55 Å, 2 Zn at 2.00 Å
Volume 255.1 Å³ per formula unit, formation energy -3672 kJ/mol